## Crystal structures of LiBiP2O7 (computed, ±1.7 kcal/mol)

1) P2_1/c, 145.1 Å³ per formula unit, relative energy 10.4 kcal/mol
   Li: 4 O at 1.87–2.34 Å
   Bi: 6 O at 2.17–2.62 Å
   P: 4 O at 1.50–1.61 Å
   O: 1 to 2 P at 1.50–1.61 Å, 0 to 1 Li at 1.87–2.34 Å, 0 to 1 Bi at 2.17–2.62 Å

2) P2_1/c, 128.3 Å³ per formula unit, relative energy 0.0 kcal/mol
   Li: 5 O at 2.00–2.17 Å
   Bi: 8 O at 2.19–2.84 Å
   P: 4 O at 1.50–1.62 Å
   O: 1 to 2 P at 1.50–1.62 Å, 0 to 2 Bi at 2.19–2.84 Å, 0 to 1 Li at 2.00–2.17 Å

3) P2_1, 134.6 Å³ per formula unit, relative energy 3.6 kcal/mol
   Li: 4 O at 1.82–2.04 Å
   Bi: 6 O at 2.14–2.87 Å
   P: 4 O at 1.48–1.61 Å
   O: 1 to 2 P at 1.48–1.61 Å, 0 to 2 Bi at 2.14–2.87 Å, 0 to 1 Li at 1.82–2.04 Å

4) P-1, 135.5 Å³ per formula unit, relative energy 7.6 kcal/mol
   Li: 4 O at 1.97–2.05 Å
   Bi: 6 O at 2.20–2.59 Å
   P: 4 O at 1.48–1.63 Å
   O: 1 to 2 P at 1.48–1.63 Å, 0 to 2 Bi at 2.20–2.59 Å, 0 to 2 Li at 1.97–2.05 Å

5) P2_1/c, 148.3 Å³ per formula unit, relative energy 21.7 kcal/mol
   Li: 4 O at 1.90–2.09 Å
   Bi: 7 O at 2.19–2.83 Å
   P: 4 O at 1.48–1.60 Å
   O: 1 to 2 P at 1.48–1.60 Å, 0 to 2 Li at 1.90–2.09 Å, 0 to 2 Bi at 2.19–2.83 Å

6) P2_1/c, 146.3 Å³ per formula unit, relative energy 17.8 kcal/mol
   Li: 4 O at 2.04–2.13 Å
   Bi: 6 O at 2.17–2.59 Å
   P: 4 O at 1.51–1.60 Å
   O: 1 to 2 P at 1.51–1.60 Å, 0 to 1 Li at 2.04–2.13 Å, 0 to 1 Bi at 2.17–2.59 Å

7) P2_1/c, 132.2 Å³ per formula unit, relative energy 1.9 kcal/mol
   Li: 5 O at 1.97–2.15 Å
   Bi: 7 O at 2.28–2.77 Å
   P: 4 O at 1.50–1.61 Å
   O: 1 to 2 P at 1.50–1.61 Å, 0 to 2 Li at 1.97–2.15 Å, 0 to 2 Bi at 2.28–2.77 Å

8) P2_1/c, 143.8 Å³ per formula unit, relative energy 7.7 kcal/mol
   Li: 4 O at 1.93–2.05 Å
   Bi: 6 O at 2.19–2.65 Å
   P: 4 O at 1.51–1.62 Å
   O: 1 to 2 P at 1.51–1.62 Å, 0 to 1 Bi at 2.19–2.65 Å, 0 to 1 Li at 1.93–2.05 Å


## Crystal structures of LiBiP2O8 (±8 kJ/mol)

A) P1, 153.4 Å³ per formula unit, energy above the lowest 20.3 kJ/mol
   Li: 3 to 4 O at 1.93–2.47 Å
   Bi: 6 O at 2.04–2.12 Å
   P: 4 O at 1.47–1.57 Å
   O: 1 P at 1.47–1.57 Å, 0 to 1 Bi at 2.04–2.12 Å, 0 to 1 Li at 1.93–2.47 Å
B) P1, 154.1 Å³ per formula unit, energy above the lowest 0.0 kJ/mol
   Li: 4 O at 1.85–2.25 Å
   Bi: 6 O at 2.02–2.10 Å
   P: 4 O at 1.46–1.60 Å
   O: 1 P at 1.46–1.60 Å, 0 to 1 Bi at 2.02–2.10 Å, 0 to 2 Li at 1.85–2.25 Å